## VW2O8 polymorphs (computed, machine-learned potential, ±1.7 kcal/mol)

a) P2/c, 126.0 Å³ per formula unit, relative energy 0.0 kcal/mol
   V: 6 O at 1.81–2.04 Å
   W: 6 O at 1.76–2.23 Å
   O: 1 V at 1.81 Å, 1 W at 1.88 Å
   O: 2 W at 2.00–2.06 Å, 1 V at 2.04 Å
   O: 1 W at 1.76 Å, 1 V at 1.98 Å
   O: 2 W at 1.76–2.23 Å

b) P-1, 140.3 Å³ per formula unit, relative energy 10.1 kcal/mol
   V: 6 O at 1.87–1.96 Å
   W: 6 O at 1.69–2.42 Å
   O: 1 W at 1.69 Å
   O: 1 W at 1.84 Å, 1 V at 1.87 Å
   O: 2 W at 1.95–2.10 Å, 1 V at 1.96 Å
   O: 2 W at 1.89–2.42 Å, 1 V at 1.94 Å


## Relaxed crystal structure (±0.7 kcal/mol per atom)

### LiVWO6
Space group Cm (No. 8), 18 atoms in the conventional cell
Cell: a = 9.268 Å, b = 3.672 Å, c = 6.555 Å, β = 112.45 °
Li ×2 at 0.9982 0.0000 0.9903; neighbours 6 O at 1.98–2.35 Å
V ×2 at 0.6871 0.5000 0.6549; neighbours 6 O at 1.61–2.46 Å
W ×2 at 0.8164 0.0000 0.3580; neighbours 6 O at 1.72–2.32 Å
O ×2 at 0.5205 0.5000 0.7014; neighbours 1 V at 1.68 Å, 1 Li at 1.98 Å, 1 W at 2.32 Å
O ×2 at 0.9794 0.0000 0.2826; neighbours 1 W at 1.76 Å, 1 Li at 1.99 Å, 1 V at 2.46 Å
O ×2 at 0.8275 0.5000 0.8941; neighbours 1 V at 1.61 Å, 2 Li at 2.35 Å
O ×2 at 0.6601 0.0000 0.1078; neighbours 1 W at 1.72 Å, 2 Li at 2.31 Å
O ×2 at 0.6971 0.0000 0.5699; neighbours 2 V at 1.93 Å, 1 W at 2.08 Å
O ×2 at 0.8131 0.5000 0.4410; neighbours 2 W at 1.92 Å, 1 V at 2.14 Å
Volume 103.1 Å³ per formula unit, formation energy -484 kcal/mol


## Relaxed crystal structure (±3 kJ/mol per atom)

NaBaYWO6
Space group F-43m (No. 216), 40 atoms in the conventional cell
Cell: a = 8.264 Å
Ba ×4 at 0.7500 0.2500 0.2500; neighbours 12 O at 2.93 Å
Na ×4 at 0.2500 0.7500 0.7500; neighbours 12 O at 2.93 Å
Y ×4 at 0.0000 0.0000 0.0000; neighbours 6 O at 2.22 Å
W ×4 at 0.5000 0.0000 0.0000; neighbours 6 O at 1.92 Å
O ×24 at 0.7318 0.0000 0.0000; neighbours 1 W at 1.92 Å, 1 Y at 2.22 Å, 2 Ba at 2.93 Å, 2 Na at 2.93 Å
Volume 141.1 Å³ per formula unit, formation energy -2849 kJ/mol
Same arrangement of atoms: NaLaGdSbO6, KBiHfNbO6, SrInNbVO6, NaEuHfWO6